## Crystal structure (computed, ±0.03 eV/atom)

### Mg3Ni3As4O16
Space group P2_1/c (No. 14), 52 atoms in the conventional cell
Cell: a = 8.268 Å, b = 5.053 Å, c = 15.687 Å, β = 110.73 °
Mg ×4 at 0.6950 0.5458 0.2133; neighbours 5 O at 1.92–2.27 Å
Mg ×2 at 0.0000 0.5000 0.5000; neighbours 6 O at 2.02–2.15 Å
Ni ×4 at 0.7877 0.4807 0.6243; neighbours 5 O at 1.97–2.08 Å
Ni ×2 at 0.5000 0.0000 0.5000; neighbours 4 O at 1.95–1.99 Å
As ×4 at 0.9540 0.9961 0.3518; neighbours 4 O at 1.65–1.70 Å
As ×4 at 0.5811 0.4780 0.3962; neighbours 4 O at 1.63–1.74 Å
O ×4 at 0.1990 0.4194 0.2505; neighbours 1 As at 1.70 Å, 1 Ni at 1.99 Å, 1 Mg at 2.07 Å
O ×4 at 0.2512 0.9105 0.0089; neighbours 1 As at 1.67 Å, 1 Ni at 2.03 Å, 1 Mg at 2.08 Å
O ×4 at 0.6096 0.3962 0.3017; neighbours 1 As at 1.63 Å, 1 Mg at 1.92 Å
O ×4 at 0.8576 0.3893 0.1571; neighbours 1 As at 1.70 Å, 1 Ni at 1.97 Å, 1 Mg at 2.01 Å
O ×4 at 0.4791 0.7311 0.8938; neighbours 1 As at 1.69 Å, 1 Ni at 1.99 Å, 1 Mg at 2.27 Å
O ×4 at 0.8988 0.6716 0.9274; neighbours 1 As at 1.65 Å, 1 Mg at 2.02 Å
O ×4 at 0.4211 0.2663 0.4042; neighbours 1 As at 1.74 Å, 2 Ni at 1.95–2.07 Å, 1 Mg at 2.08 Å
O ×4 at 0.0115 0.6755 0.6271; neighbours 1 As at 1.70 Å, 1 Ni at 2.08 Å, 1 Mg at 2.15 Å
Volume 306.5 Å³ per formula unit, formation energy -1.864 eV/atom